## Polymorphs of MgNbV3O8 (calculated, ±8 kJ/mol)

1) Cm, 153.6 Å³ per formula unit, relative energy 0.0 kJ/mol
   Mg: 4 O at 1.97–2.05 Å
   Nb: 6 O at 1.77–2.44 Å
   V: 6 O at 1.88–2.13 Å
   O: 1 to 3 V at 1.88–2.13 Å, 0 to 2 Nb at 1.77–2.44 Å, 0 to 2 Mg at 1.97–2.05 Å
2) Cm, 157.5 Å³ per formula unit, relative energy 82.3 kJ/mol
   Mg: 5 O at 1.90–2.06 Å
   Nb: 6 O at 1.88–2.04 Å
   V: 6 O at 1.82–2.73 Å
   O: 0 to 2 Mg at 1.90–2.06 Å, 1 to 3 V at 1.82–2.73 Å, 0 to 2 Nb at 1.88–2.04 Å

---

## Polymorphs of MgNbVO4 (±5 kJ/mol)

a) I-4m2, 72.7 Å³ per formula unit, energy above the lowest 0.0 kJ/mol
   Mg: 6 O at 2.06–2.12 Å
   Nb: 6 O at 2.06–2.10 Å
   V: 6 O at 2.06–2.19 Å
   O: 2 Nb at 2.06 Å, 1 Mg at 2.12 Å, 1 V at 2.19 Å
   O: 2 V at 2.06 Å, 2 Mg at 2.06 Å, 1 Nb at 2.10 Å

b) P1, 81.7 Å³ per formula unit, energy above the lowest 136.6 kJ/mol
   Mg: 4 O at 1.92–2.03 Å
   Nb: 6 O at 1.99–2.20 Å
   V: 5 O at 1.98–2.13 Å
   O: 1 Nb at 2.00 Å, 1 Mg at 2.02 Å, 2 V at 2.04–2.13 Å
   O: 2 Mg at 1.92–1.94 Å, 2 Nb at 2.19 Å
   O: 1 V at 1.98 Å, 2 Nb at 2.06 Å
   O: 1 Nb at 1.99 Å, 1 Mg at 2.03 Å, 2 V at 2.07–2.12 Å

c) P2/m, 76.2 Å³ per formula unit, energy above the lowest 66.6 kJ/mol
   Mg: 6 O at 1.96–2.06 Å
   Nb: 6 O at 2.06–2.09 Å, 2 Nb at 2.87 Å
   V: 6 O at 2.15–2.17 Å, 2 V at 2.87 Å
   O: 1 Nb at 2.06 Å, 2 Mg at 2.06 Å, 2 V at 2.17 Å
   O: 1 Mg at 1.96 Å, 2 Nb at 2.09 Å, 1 V at 2.15 Å

d) I-4m2, 71.7 Å³ per formula unit, energy above the lowest 41.8 kJ/mol
   Mg: 6 O at 2.04–2.09 Å
   Nb: 6 O at 2.06–2.09 Å
   V: 6 O at 2.04–2.09 Å
   O: 1 V at 2.04 Å, 2 Mg at 2.09 Å, 2 Nb at 2.09 Å
   O: 1 Mg at 2.04 Å, 1 Nb at 2.06 Å, 2 V at 2.09 Å

---

## Polymorphs of MgNd2Bi2O8 (±7 meV/atom)

A) C2, 185.6 Å³ per formula unit, energy above the lowest 0 meV/atom; a = 7.232 Å, b = 11.873 Å, c = 5.536 Å, β = 128.7 °
   Nd: 8 O at 2.30–3.04 Å
   Mg: 6 O at 2.06–2.14 Å
   Bi: 6 O at 2.05–2.68 Å
   O: 1 to 2 Bi at 2.05–2.68 Å, 0 to 1 Mg at 2.06–2.14 Å, 2 Nd at 2.30–3.04 Å
B) C2, 185.9 Å³ per formula unit, energy above the lowest 33 meV/atom; a = 7.185 Å, b = 11.839 Å, c = 5.543 Å, β = 128.0 °
   Nd: 8 O at 2.30–3.15 Å
   Mg: 6 O at 2.02–2.18 Å
   Bi: 6 O at 2.05–2.61 Å
   O: 0 to 1 Mg at 2.02–2.18 Å, 1 to 2 Bi at 2.05–2.61 Å, 2 Nd at 2.30–3.15 Å

---

## Polymorphs of MgNd2Se4 (±1.1 kcal/mol)

a) Pca2_1, 180.3 Å³ per formula unit, relative energy 0.0 kcal/mol; a = 13.400 Å, b = 8.023 Å, c = 13.419 Å
   Nd: 6 to 7 Se at 2.84–3.18 Å
   Mg: 6 Se at 2.64–2.90 Å
   Se: 1 to 2 Mg at 2.64–2.90 Å, 3 to 4 Nd at 2.84–3.18 Å
b) P-1, 184.8 Å³ per formula unit, relative energy 13.8 kcal/mol; a = 7.393 Å, b = 10.466 Å, c = 10.991 Å, α = 63.6 °, β = 82.9 °, γ = 76.0 °
   Nd: 7 Se at 2.84–3.89 Å
   Mg: 5 Se at 2.61–2.78 Å
   Se: 0 to 2 Mg at 2.61–2.78 Å, 3 to 4 Nd at 2.84–3.89 Å
c) Pnma, 207.0 Å³ per formula unit, relative energy 5.3 kcal/mol; a = 14.301 Å, b = 8.423 Å, c = 6.874 Å
   Nd: 6 Se at 2.90–2.97 Å
   Mg: 4 Se at 2.51–2.59 Å
   Se: 1 Mg at 2.51–2.59 Å, 3 Nd at 2.90–2.97 Å
d) P-1, 187.2 Å³ per formula unit, relative energy 8.8 kcal/mol; a = 7.410 Å, b = 8.868 Å, c = 11.769 Å, α = 90.0 °, β = 75.5 °, γ = 89.9 °
   Nd: 7 Se at 2.90–3.47 Å
   Mg: 4 Se at 2.48–2.59 Å
   Se: 1 Mg at 2.48–2.59 Å, 3 to 4 Nd at 2.90–3.47 Å